Crystal structures (computed, ±0.03 eV/atom)

Pr9Sb5O5
Space group P4/n (No. 85), 38 atoms in the conventional cell, origin choice 2
Cell: a = 10.160 Å, c = 9.108 Å
Pr ×8 at 0.9773 0.6695 0.0021; neighbours 4 O at 2.26–2.54 Å, 4 Sb at 3.36–3.78 Å
Pr ×2 at 0.2500 0.2500 0.3309; neighbours 1 O at 2.38 Å, 5 Sb at 3.25 Å
Pr ×8 at 0.4531 0.6467 0.3462; neighbours 1 O at 2.34 Å, 5 Sb at 3.21–3.27 Å
Sb ×2 at 0.7500 0.7500 0.3111; neighbours 9 Pr at 3.21–3.73 Å
Sb ×8 at 0.4471 0.6528 0.7023; neighbours 8 Pr at 3.23–3.78 Å
O ×2 at 0.7500 0.7500 0.9305; neighbours 5 Pr at 2.38–2.54 Å
O ×8 at 0.9744 0.1286 0.9085; neighbours 4 Pr at 2.26–2.40 Å
Volume 470.0 Å³ per formula unit, formation energy −2.418 eV/atom

PrSbO4
Space group P2_1/c (No. 14), 24 atoms in the conventional cell
Cell: a = 5.288 Å, b = 5.054 Å, c = 13.510 Å, β = 109.71 °
Pr ×4 at 0.8436 0.7918 0.8352; neighbours 8 O at 2.34–3.25 Å
Sb ×4 at 0.5798 0.7515 0.5700; neighbours 6 O at 1.92–2.04 Å
O ×4 at 0.7482 0.4350 0.5308; neighbours 2 Sb at 1.99–2.04 Å, 2 Pr at 2.41–3.17 Å
O ×4 at 0.4986 0.6030 0.6867; neighbours 1 Sb at 1.92 Å, 2 Pr at 2.34–2.41 Å
O ×4 at 0.3564 0.0714 0.5538; neighbours 2 Sb at 1.97–2.02 Å, 1 Pr at 2.38 Å
O ×4 at 0.9136 0.8814 0.6698; neighbours 1 Sb at 1.94 Å, 3 Pr at 2.43–3.25 Å
Volume 85.0 Å³ per formula unit, formation energy −2.635 eV/atom

ZnPrSb2O6
Space group P1 (No. 1), 20 atoms in the conventional cell
Cell: a = 5.484 Å, b = 6.400 Å, c = 7.843 Å, α = 84.88 °, β = 85.95 °, γ = 88.10 °
Pr ×1 at 0.0318 0.6639 0.0191; neighbours 8 O at 2.34–3.06 Å
Pr ×1 at 0.5324 0.3643 0.4881; neighbours 8 O at 2.30–2.83 Å, 1 Sb at 3.24 Å
Zn ×1 at 0.5277 0.3716 0.9667; neighbours 4 O at 1.98–2.17 Å
Zn ×1 at 0.9846 0.7174 0.4611; neighbours 4 O at 1.91–2.08 Å
Sb ×1 at 0.0125 0.2423 0.7538; neighbours 6 O at 1.97–2.04 Å
Sb ×1 at 0.0133 0.2011 0.2690; neighbours 4 O at 1.92–2.43 Å, 1 Pr at 3.24 Å
Sb ×1 at 0.5439 0.8585 0.2682; neighbours 3 O at 1.97–2.02 Å
Sb ×1 at 0.5052 0.8523 0.7357; neighbours 4 O at 2.00–2.44 Å
O ×1 at 0.1696 0.1726 0.5213; neighbours 2 Sb at 2.04–2.20 Å, 1 Pr at 2.36 Å
O ×1 at 0.1593 0.9671 0.8355; neighbours 2 Sb at 1.98–2.13 Å, 1 Pr at 2.40 Å
O ×1 at 0.0970 0.9277 0.1976; neighbours 1 Sb at 1.92 Å, 1 Pr at 2.34 Å
O ×1 at 0.3092 0.3601 0.1828; neighbours 1 Sb at 1.99 Å, 1 Zn at 2.00 Å, 2 Pr at 2.72–2.77 Å
O ×1 at 0.2901 0.4194 0.7852; neighbours 1 Sb at 1.97 Å, 1 Zn at 1.99 Å, 2 Pr at 2.65–2.80 Å
O ×1 at 0.3317 0.6806 0.4311; neighbours 1 Zn at 1.91 Å, 1 Sb at 1.97 Å, 1 Pr at 2.30 Å
O ×1 at 0.5867 0.7064 0.9621; neighbours 1 Sb at 2.00 Å, 1 Zn at 2.17 Å, 2 Pr at 2.51–3.06 Å
O ×1 at 0.6732 0.1230 0.7580; neighbours 2 Sb at 2.02–2.03 Å, 1 Pr at 2.65 Å
O ×1 at 0.7270 0.9524 0.4621; neighbours 2 Sb at 2.02–2.44 Å, 1 Zn at 2.03 Å, 1 Pr at 2.83 Å
O ×1 at 0.8499 0.4931 0.6391; neighbours 1 Sb at 1.99 Å, 1 Zn at 2.03 Å, 1 Pr at 2.38 Å
O ×1 at 0.7753 0.6085 0.2783; neighbours 1 Sb at 2.01 Å, 1 Zn at 2.08 Å, 2 Pr at 2.40–2.51 Å
O ×1 at 0.8823 0.3177 0.9852; neighbours 1 Zn at 1.98 Å, 2 Sb at 2.00–2.43 Å, 1 Pr at 2.43 Å
Volume 136.7 Å³ per formula unit, formation energy −2.036 eV/atom

PrScO3
Space group Pnma (No. 62), 20 atoms in the conventional cell
Cell: a = 5.768 Å, b = 7.982 Å, c = 5.581 Å
Pr ×4 at 0.0529 0.2500 0.4868; neighbours 9 O at 2.33–3.35 Å
Sc ×4 at 0.5000 0.0000 0.5000; neighbours 6 O at 2.09–2.11 Å
O ×8 at 0.3008 0.0562 0.1979; neighbours 2 Sc at 2.09–2.11 Å, 3 Pr at 2.36–2.84 Å
O ×4 at 0.5405 0.7500 0.3935; neighbours 2 Sc at 2.10 Å, 3 Pr at 2.33–3.35 Å
Volume 64.2 Å³ per formula unit, formation energy −3.902 eV/atom

SrPrScO4
Space group I4mm (No. 107), 14 atoms in the conventional cell
Cell: a = 3.995 Å, c = 12.423 Å
Sr ×2 at 0.5000 0.5000 0.1443; neighbours 9 O at 2.32–2.86 Å
Pr ×2 at 0.0000 0.0000 0.3592; neighbours 9 O at 2.25–2.85 Å
Sc ×2 at 0.0000 0.0000 0.0034; neighbours 6 O at 2.00–2.17 Å
O ×4 at 0.5000 0.0000 0.4920; neighbours 2 Sc at 2.00 Å, 2 Pr at 2.59 Å, 2 Sr at 2.75 Å
O ×2 at 0.5000 0.5000 0.3313; neighbours 1 Sc at 2.14 Å, 1 Sr at 2.32 Å, 4 Pr at 2.85 Å
O ×2 at 0.0000 0.0000 0.1778; neighbours 1 Sc at 2.17 Å, 1 Pr at 2.25 Å, 4 Sr at 2.86 Å
Volume 99.1 Å³ per formula unit, formation energy −3.603 eV/atom

SrPrScO4
Space group P2_1 (No. 4), 14 atoms in the conventional cell
Cell: a = 5.742 Å, b = 5.716 Å, c = 6.774 Å, β = 113.66 °
Sr ×2 at 0.9026 0.5103 0.2908; neighbours 9 O at 2.39–3.28 Å
Pr ×2 at 0.5595 0.4896 0.7113; neighbours 7 O at 2.32–3.36 Å
Sc ×2 at 0.2426 0.4972 0.9996; neighbours 6 O at 2.06–2.21 Å
O ×2 at 0.4540 0.7748 0.9640; neighbours 2 Sc at 2.07–2.09 Å, 2 Sr at 2.48–3.04 Å, 2 Pr at 2.55–2.61 Å
O ×2 at 0.0719 0.2022 0.0561; neighbours 2 Sc at 2.06 Å, 2 Pr at 2.40–3.36 Å, 2 Sr at 2.65–2.79 Å
O ×2 at 0.8645 0.9419 0.3318; neighbours 1 Sc at 2.10 Å, 1 Pr at 2.35 Å, 3 Sr at 2.39–3.28 Å
O ×2 at 0.5945 0.0841 0.6525; neighbours 1 Sc at 2.21 Å, 2 Pr at 2.32–2.37 Å, 2 Sr at 2.79–3.06 Å
Volume 101.8 Å³ per formula unit, formation energy −3.634 eV/atom

Pr2Se2O
Space group P2_1/c (No. 14), 20 atoms in the conventional cell
Cell: a = 8.774 Å, b = 7.281 Å, c = 7.268 Å, β = 100.38 °
Pr ×4 at 0.6418 0.9458 0.2540; neighbours 1 O at 2.36 Å, 6 Se at 2.91–3.07 Å
Pr ×4 at 0.0739 0.8511 0.3234; neighbours 3 O at 2.37–2.40 Å, 5 Se at 2.98–3.95 Å
Se ×4 at 0.5790 0.2778 0.0292; neighbours 5 Pr at 2.91–3.09 Å
Se ×4 at 0.1799 0.3712 0.5652; neighbours 6 Pr at 2.96–3.95 Å
O ×4 at 0.1143 0.9157 0.6486; neighbours 4 Pr at 2.36–2.40 Å
Volume 114.2 Å³ per formula unit, formation energy −2.797 eV/atom

Pr4Si2Se3O7
Space group I4_1/amd (No. 141), 128 atoms in the conventional cell, origin choice 2
Cell: a = 12.063 Å, c = 14.394 Å
Pr ×16 at 0.6722 0.4222 0.6250; neighbours 6 O at 2.50–2.64 Å, 3 Se at 2.94–2.98 Å
Pr ×16 at 0.7606 0.2500 0.4155; neighbours 4 O at 2.37–3.24 Å, 5 Se at 2.95–3.44 Å
Si ×16 at 0.6239 0.7500 0.1559; neighbours 4 O at 1.63–1.65 Å
Se ×4 at 0.5000 0.7500 0.3750; neighbours 4 Pr at 2.94 Å
Se ×4 at 0.0000 0.7500 0.6250; neighbours 4 Pr at 2.95 Å
Se ×16 at 0.3536 0.5000 0.0000; neighbours 6 Pr at 2.97–3.44 Å
O ×8 at 0.0000 0.2500 0.1403; neighbours 2 Si at 1.64 Å, 2 Pr at 3.24 Å
O ×16 at 0.7739 0.2500 0.5801; neighbours 1 Si at 1.65 Å, 3 Pr at 2.37–2.50 Å
O ×32 at 0.1405 0.6322 0.2911; neighbours 1 Si at 1.63 Å, 3 Pr at 2.50–2.64 Å
Volume 261.8 Å³ per formula unit, formation energy −3.177 eV/atom